## Relaxed crystal structures (calculated, from a machine-learned potential, ±0.05 eV/atom)

### CoMnSe2
Space group R-3m (No. 166), 12 atoms in the conventional cell
Cell: a = 3.759 Å, c = 18.383 Å
Mn ×3; neighbours 6 Se at 2.70 Å
Co ×3; neighbours 6 Se at 2.62 Å
Se ×6; neighbours 3 Co at 2.62 Å, 3 Mn at 2.70 Å
Volume 75.0 Å³ per formula unit, formation energy −0.524 eV/atom

### MnCo2Si
Space group Fm-3m (No. 225), 16 atoms in the conventional cell
Cell: a = 5.631 Å
Mn ×4; neighbours 8 Co at 2.44 Å, 6 Si at 2.82 Å
Co ×8; neighbours 4 Si at 2.44 Å, 4 Mn at 2.44 Å, 6 Co at 2.82 Å
Si ×4; neighbours 8 Co at 2.44 Å, 6 Mn at 2.82 Å
Volume 44.6 Å³ per formula unit, formation energy −0.437 eV/atom

### MnCo2Si
Space group P4/mmm (No. 123), 4 atoms in the conventional cell
Cell: a = 2.829 Å, c = 5.649 Å
Mn ×1; neighbours 8 Co at 2.51 Å, 2 Si at 2.82 Å, 4 Mn at 2.83 Å
Co ×2; neighbours 4 Si at 2.39 Å, 4 Mn at 2.51 Å, 6 Co at 2.60–3.05 Å
Si ×1; neighbours 8 Co at 2.39 Å, 2 Mn at 2.82 Å
Volume 45.2 Å³ per formula unit, formation energy −0.345 eV/atom

### MnCoSi
Space group F-43m (No. 216), 12 atoms in the conventional cell
Cell: a = 5.406 Å
Mn ×4; neighbours 4 Co at 2.34 Å, 6 Si at 2.70 Å
Co ×4; neighbours 4 Si at 2.34 Å, 4 Mn at 2.34 Å
Si ×4; neighbours 4 Co at 2.34 Å, 6 Mn at 2.70 Å
Volume 39.5 Å³ per formula unit, formation energy −0.126 eV/atom

---

## Relaxed crystal structures (±0.05 eV per atom)

### MnCoSi
Space group Pnma (No. 62), 12 atoms in the conventional cell
Cell: a = 5.791 Å, b = 3.687 Å, c = 6.830 Å
Mn ×4; neighbours 5 Si at 2.54–2.56 Å, 6 Co at 2.68–2.75 Å, 6 Mn at 3.03–3.69 Å
Co ×4; neighbours 4 Si at 2.26–2.28 Å, 6 Mn at 2.68–2.75 Å, 2 Co at 2.72 Å
Si ×4; neighbours 4 Co at 2.26–2.28 Å, 5 Mn at 2.54–2.56 Å
Volume 36.5 Å³ per formula unit, formation energy -1.33 eV per formula unit

---

### MnCoSn4
Space group I422 (No. 97), 12 atoms in the conventional cell
Cell: a = 6.527 Å, c = 5.325 Å
Mn ×2; neighbours 2 Co at 2.66 Å, 8 Sn at 2.79 Å
Co ×2; neighbours 2 Mn at 2.66 Å, 8 Sn at 2.79 Å
Sn ×8; neighbours 2 Co at 2.79 Å, 2 Mn at 2.79 Å, 11 Sn at 2.98–3.46 Å
Volume 113.4 Å³ per formula unit, formation energy -0.45 eV per formula unit
Same arrangement of atoms: Th4PdAg, RhPdPb4, Zr4FeNi, FeCoSn4

---

### MnCo2Sn
Space group Fm-3m (No. 225), 16 atoms in the conventional cell
Cell: a = 5.980 Å
Mn ×4; neighbours 8 Co at 2.59 Å, 6 Sn at 2.99 Å
Co ×8; neighbours 4 Sn at 2.59 Å, 4 Mn at 2.59 Å, 6 Co at 2.99 Å
Sn ×4; neighbours 8 Co at 2.59 Å, 6 Mn at 2.99 Å
Volume 53.5 Å³ per formula unit, formation energy -0.84 eV per formula unit
Same arrangement of atoms: MgPd2Pb, YTmAg2, Rh2CdIn, LiTaIr2

---

### MnCoSn
Space group P6_3/mmc (No. 194), 6 atoms in the conventional cell
Cell: a = 4.465 Å, c = 5.373 Å
Mn ×2; neighbours 5 Sn at 2.58–2.69 Å, 6 Co at 2.91 Å, 6 Mn at 3.72 Å
Co ×2; neighbours 2 Co at 2.69 Å, 6 Mn at 2.91 Å, 6 Sn at 2.91 Å
Sn ×2; neighbours 5 Mn at 2.58–2.69 Å, 6 Co at 2.91 Å
Volume 46.4 Å³ per formula unit, formation energy 0.41 eV per formula unit